## Crystal structures (computed, from a machine-learned potential, ±3 kJ/mol per atom)

K3Al3OF12
Space group Pmmn (No. 59), 38 atoms in the conventional cell, origin choice 2
Cell: a = 7.010 Å, b = 11.950 Å, c = 6.531 Å
K ×4 at 0.7500 0.0725 0.9746; neighbours 9 F at 2.49–3.39 Å
K ×2 at 0.7500 0.7500 0.3344; neighbours 10 F at 2.90–3.06 Å, 2 O at 3.25–3.28 Å
Al ×4 at 0.5000 0.5000 0.5000; neighbours 6 F at 1.75–1.85 Å
Al ×2 at 0.7500 0.2500 0.4405; neighbours 6 F at 1.73–1.84 Å
O ×2 at 0.7500 0.7500 0.8317; neighbours 2 K at 3.25–3.28 Å
F ×8 at 0.5614 0.3567 0.4348; neighbours 2 Al at 1.82–1.84 Å, 2 K at 2.94–3.39 Å
F ×8 at 0.5483 0.5436 0.2497; neighbours 1 Al at 1.75 Å, 3 K at 2.58–2.90 Å
F ×4 at 0.2500 0.4708 0.4271; neighbours 2 Al at 1.85 Å, 2 K at 2.89–3.06 Å
F ×2 at 0.7500 0.2500 0.1749; neighbours 1 Al at 1.74 Å, 2 K at 2.49 Å
F ×2 at 0.7500 0.2500 0.7061; neighbours 1 Al at 1.73 Å, 2 K at 2.75 Å
Volume 273.6 Å³ per formula unit, formation energy -6163 kJ/mol

K2AlSO4F3
Space group Pbcn (No. 60), 44 atoms in the conventional cell
Cell: a = 10.757 Å, b = 8.291 Å, c = 6.795 Å
K ×8 at 0.3033 0.6783 0.1998; neighbours 6 O at 2.65–3.50 Å, 4 F at 2.66–2.92 Å
Al ×4 at 0.5000 0.0000 0.0000; neighbours 4 F at 1.75–1.84 Å, 2 O at 1.90 Å
S ×4 at 0.0000 0.8107 0.2500; neighbours 4 O at 1.45–1.50 Å
O ×8 at 0.1003 0.9056 0.3324; neighbours 1 S at 1.45 Å, 3 K at 2.65–3.02 Å
O ×8 at 0.0545 0.7036 0.0944; neighbours 1 S at 1.50 Å, 1 Al at 1.90 Å, 3 K at 2.78–3.50 Å
F ×8 at 0.1568 0.5549 0.4765; neighbours 1 Al at 1.75 Å, 3 K at 2.66–2.92 Å
F ×4 at 0.5000 0.9143 0.2500; neighbours 2 Al at 1.84 Å, 2 K at 2.90 Å
Volume 151.5 Å³ per formula unit, formation energy -2985 kJ/mol